# Crystal structures (calculated, machine-learned potential, ±5 kJ/mol per atom)

K2BiI5O15
Space group Aem2 (No. 39), 92 atoms in the conventional cell
Cell: a = 8.156 Å, b = 23.071 Å, c = 8.158 Å
K ×4 at 0.0000 0.0000 0.2529; neighbours 8 O at 2.73–3.10 Å
K ×4 at 0.4926 0.7500 0.2609; neighbours 8 O at 2.84–3.08 Å
Bi ×4 at 0.5000 0.0000 0.1760; neighbours 8 O at 2.36–2.55 Å
I ×8 at 0.7352 0.8944 0.0207; neighbours 4 O at 1.79–2.45 Å
I ×8 at 0.2430 0.8638 0.0330; neighbours 3 O at 1.80 Å
I ×4 at 0.9516 0.7500 0.2353; neighbours 3 O at 1.81–1.82 Å
O ×8 at 0.9392 0.9221 0.9980; neighbours 1 I at 1.79 Å, 2 K at 2.73–2.79 Å
O ×8 at 0.6191 0.9574 0.9391; neighbours 1 I at 1.86 Å, 2 Bi at 2.38–2.55 Å
O ×8 at 0.6952 0.9199 0.2292; neighbours 1 I at 1.83 Å, 1 Bi at 2.48 Å, 1 K at 3.10 Å
O ×8 at 0.2847 0.9371 0.1022; neighbours 1 I at 1.81 Å, 1 Bi at 2.36 Å, 1 K at 3.00 Å
O ×8 at 0.4458 0.8341 0.0075; neighbours 1 I at 1.80 Å, 2 K at 2.84–2.86 Å
O ×8 at 0.1980 0.8328 0.2318; neighbours 1 I at 1.81 Å, 1 K at 3.08 Å
O ×8 at 0.8157 0.8081 0.1760; neighbours 2 I at 1.81–2.45 Å, 1 K at 3.04 Å
O ×4 at 0.8982 0.7500 0.4524; neighbours 1 I at 1.82 Å
Volume 383.8 Å³ per formula unit, formation energy -1683 kJ/mol

LiCuP3O9
Space group P2_12_12_1 (No. 19), 56 atoms in the conventional cell
Cell: a = 5.551 Å, b = 9.835 Å, c = 11.235 Å
Li ×4 at 0.5511 0.1113 0.1155; neighbours 5 O at 2.09–2.37 Å
Cu ×4 at 0.0966 0.0598 0.8581; neighbours 5 O at 1.94–2.34 Å
P ×4 at 0.3524 0.0832 0.6135; neighbours 4 O at 1.48–1.60 Å
P ×4 at 0.8413 0.1241 0.3875; neighbours 4 O at 1.46–1.61 Å
P ×4 at 0.5681 0.2254 0.8000; neighbours 4 O at 1.47–1.61 Å
O ×4 at 0.0757 0.0226 0.0274; neighbours 1 P at 1.48 Å, 1 Cu at 1.94 Å
O ×4 at 0.1332 0.0556 0.6868; neighbours 1 P at 1.49 Å, 1 Cu at 1.94 Å, 1 Li at 2.09 Å
O ×4 at 0.9307 0.0227 0.4719; neighbours 1 P at 1.46 Å, 1 Li at 2.09 Å
O ×4 at 0.5739 0.1058 0.7024; neighbours 2 P at 1.60 Å
O ×4 at 0.6072 0.0998 0.3249; neighbours 1 P at 1.50 Å, 1 Cu at 1.97 Å, 1 Li at 2.37 Å
O ×4 at 0.3351 0.2141 0.8677; neighbours 1 P at 1.50 Å, 1 Cu at 2.02 Å, 1 Li at 2.34 Å
O ×4 at 0.8044 0.2310 0.8595; neighbours 1 P at 1.47 Å, 1 Li at 2.09 Å, 1 Cu at 2.34 Å
O ×4 at 0.0455 0.1472 0.2881; neighbours 2 P at 1.60 Å
O ×4 at 0.3325 0.2278 0.5509; neighbours 2 P at 1.59–1.61 Å
Volume 153.3 Å³ per formula unit, formation energy -3031 kJ/mol

Li7CoMn4O12
Space group C2/m (No. 12), 48 atoms in the conventional cell
Cell: a = 15.092 Å, b = 2.823 Å, c = 10.090 Å, β = 110.09 °
Li ×2 at 0.5000 0.5000 0.5000; neighbours 6 O at 2.06 Å
Li ×4 at 0.1682 0.0000 0.7434; neighbours 6 O at 1.96–2.26 Å
Li ×4 at 0.6587 0.5000 0.2489; neighbours 6 O at 2.00–2.16 Å
Li ×4 at 0.5025 0.0000 0.7439; neighbours 6 O at 2.04–2.17 Å
Mn ×4 at 0.3372 0.0000 0.4945; neighbours 6 O at 1.78–2.06 Å
Mn ×4 at 0.6642 0.0000 0.0055; neighbours 6 O at 1.92–2.21 Å
Co ×2 at 0.5000 0.5000 0.0000; neighbours 6 O at 1.92–1.95 Å
O ×4 at 0.2472 0.0000 0.6080; neighbours 3 Mn at 1.94–2.06 Å, 3 Li at 2.10–2.16 Å
O ×4 at 0.2400 0.0000 0.1179; neighbours 3 Mn at 1.92–2.21 Å, 3 Li at 2.09–2.13 Å
O ×4 at 0.5945 0.0000 0.6186; neighbours 1 Mn at 1.78 Å, 5 Li at 1.96–2.17 Å
O ×4 at 0.5703 0.0000 0.1186; neighbours 2 Co at 1.92 Å, 3 Li at 2.04–2.07 Å, 1 Mn at 2.10 Å
O ×4 at 0.4070 0.5000 0.6096; neighbours 2 Mn at 1.90 Å, 4 Li at 2.00–2.14 Å
O ×4 at 0.4140 0.5000 0.1068; neighbours 2 Mn at 1.94 Å, 1 Co at 1.95 Å, 3 Li at 2.13–2.26 Å
Volume 201.8 Å³ per formula unit, formation energy -4837 kJ/mol

Ba2P6O17
Space group P2_1 (No. 4), 50 atoms in the conventional cell
Cell: a = 7.330 Å, b = 13.286 Å, c = 7.389 Å, β = 105.72 °
Ba ×2 at 0.3904 0.2729 0.7411; neighbours 9 O at 2.61–3.16 Å
Ba ×2 at 0.6624 0.9900 0.7011; neighbours 10 O at 2.63–3.57 Å
P ×2 at 0.1039 0.0556 0.5051; neighbours 4 O at 1.46–1.63 Å
P ×2 at 0.4327 0.7722 0.7187; neighbours 4 O at 1.48–1.62 Å
P ×2 at 0.0178 0.7429 0.7202; neighbours 4 O at 1.46–1.56 Å
P ×2 at 0.8948 0.2512 0.8589; neighbours 4 O at 1.46–1.64 Å
P ×2 at 0.8886 0.4660 0.8456; neighbours 4 O at 1.45–1.58 Å
P ×2 at 0.5103 0.5569 0.8270; neighbours 4 O at 1.47–1.63 Å
O ×2 at 0.4343 0.8222 0.5406; neighbours 1 P at 1.48 Å, 2 Ba at 2.80–2.85 Å
O ×2 at 0.3009 0.0940 0.5681; neighbours 1 P at 1.48 Å, 2 Ba at 2.69–2.91 Å
O ×2 at 0.4185 0.4726 0.7044; neighbours 1 P at 1.48 Å, 2 Ba at 2.68–2.90 Å
O ×2 at 0.4607 0.6548 0.6946; neighbours 2 P at 1.59–1.61 Å, 1 Ba at 3.57 Å
O ×2 at 0.0260 0.6338 0.6469; neighbours 2 P at 1.55–1.63 Å
O ×2 at 0.8968 0.4632 0.6364; neighbours 2 P at 1.56–1.61 Å
O ×2 at 0.9967 0.0257 0.6367; neighbours 1 P at 1.46 Å, 1 Ba at 2.66 Å
O ×2 at 0.8654 0.8062 0.6087; neighbours 1 P at 1.46 Å, 2 Ba at 2.79–3.03 Å
O ×2 at 0.2223 0.7825 0.7476; neighbours 2 P at 1.55–1.62 Å
O ×2 at 0.0403 0.2603 0.7578; neighbours 1 P at 1.46 Å, 1 Ba at 2.61 Å
O ×2 at 0.7314 0.1830 0.7966; neighbours 1 P at 1.47 Å, 2 Ba at 2.67–2.70 Å
O ×2 at 0.4841 0.5770 0.0139; neighbours 1 P at 1.47 Å, 2 Ba at 2.85–3.16 Å
O ×2 at 0.7972 0.3615 0.8715; neighbours 2 P at 1.58–1.64 Å, 1 Ba at 3.11 Å
O ×2 at 0.7387 0.5475 0.8558; neighbours 2 P at 1.56–1.63 Å
O ×2 at 0.4384 0.3128 0.1061; neighbours 1 P at 1.48 Å, 2 Ba at 2.68–2.95 Å
O ×2 at 0.9980 0.7305 0.9242; neighbours 2 P at 1.56–1.61 Å
O ×2 at 0.0721 0.4831 0.9789; neighbours 1 P at 1.45 Å, 1 Ba at 2.63 Å
Volume 346.3 Å³ per formula unit, formation energy -6525 kJ/mol

DyMoClO4
Space group C2/m (No. 12), 28 atoms in the conventional cell
Cell: a = 10.181 Å, b = 7.237 Å, c = 6.815 Å, β = 106.99 °
Dy ×4 at 0.7793 0.0000 0.3895; neighbours 6 O at 2.29–2.57 Å, 2 Cl at 2.69–2.73 Å
Mo ×4 at 0.3627 0.0000 0.2315; neighbours 4 O at 1.74–1.79 Å
Cl ×4 at 0.0100 0.0000 0.2627; neighbours 2 Dy at 2.69–2.73 Å
O ×8 at 0.3009 0.8108 0.3480; neighbours 1 Mo at 1.79 Å, 2 Dy at 2.29–2.57 Å
O ×4 at 0.2947 0.0000 0.9663; neighbours 1 Mo at 1.74 Å, 1 Dy at 2.32 Å
O ×4 at 0.5418 0.0000 0.2971; neighbours 1 Mo at 1.75 Å, 1 Dy at 2.31 Å
Volume 120.1 Å³ per formula unit, formation energy -1799 kJ/mol

VH11N2TeO8
Space group P2_1/c (No. 14), 92 atoms in the conventional cell
Cell: a = 7.367 Å, b = 16.881 Å, c = 7.493 Å, β = 120.75 °
V ×4 at 0.5494 0.1038 0.0986; neighbours 6 O at 1.64–2.48 Å
Te ×4 at 0.1255 0.0180 0.8943; neighbours 6 O at 1.89–1.96 Å
H ×4 at 0.8730 0.0485 0.5223; neighbours 1 O at 0.99 Å
H ×4 at 0.2236 0.1922 0.7167; neighbours 1 O at 0.98 Å
H ×4 at 0.3293 0.2657 0.6801; neighbours 1 O at 0.97 Å
H ×4 at 0.9795 0.2309 0.8918; neighbours 1 N at 1.03 Å
H ×4 at 0.7560 0.2536 0.6660; neighbours 1 N at 1.03 Å
H ×4 at 0.7487 0.1954 0.8462; neighbours 1 N at 1.03 Å
H ×4 at 0.8527 0.1601 0.7110; neighbours 1 N at 1.02 Å
H ×4 at 0.3213 0.1387 0.5409; neighbours 1 N at 1.03 Å
H ×4 at 0.2849 0.0491 0.4297; neighbours 1 N at 1.02 Å
H ×4 at 0.4926 0.0637 0.6668; neighbours 1 N at 1.04 Å
H ×4 at 0.4765 0.1077 0.4525; neighbours 1 N at 1.03 Å
N ×4 at 0.8343 0.2104 0.7768; neighbours 4 H at 1.02 Å
N ×4 at 0.3950 0.0902 0.5235; neighbours 4 H at 1.02–1.04 Å
O ×4 at 0.4015 0.9963 0.1156; neighbours 1 Te at 1.89 Å, 2 V at 2.15–2.48 Å
O ×4 at 0.1864 0.9527 0.7264; neighbours 1 Te at 1.89 Å, 1 V at 1.95 Å
O ×4 at 0.0215 0.0694 0.0596; neighbours 2 Te at 1.96 Å
O ×4 at 0.8633 0.0500 0.6496; neighbours 1 H at 0.99 Å, 1 Te at 1.94 Å
O ×4 at 0.6260 0.1680 0.9837; neighbours 1 V at 1.65 Å
O ×4 at 0.2536 0.1122 0.8760; neighbours 1 Te at 1.89 Å, 1 V at 1.96 Å
O ×4 at 0.5522 0.1548 0.2862; neighbours 1 V at 1.64 Å
O ×4 at 0.2162 0.2273 0.6090; neighbours 2 H at 0.97 Å
Volume 200.2 Å³ per formula unit, formation energy -2363 kJ/mol

* * *

EuY2S4
Space group I-42d (No. 122), 28 atoms in the conventional cell
Cell: a = 8.419 Å, c = 8.360 Å
Eu ×4 at 0.0000 0.5000 0.7500; neighbours 8 S at 2.87–3.05 Å
Y ×8 at 0.6248 0.7500 0.6250; neighbours 8 S at 2.73–3.05 Å
S ×16 at 0.9261 0.6735 0.4380; neighbours 4 Y at 2.73–3.05 Å, 2 Eu at 2.87–3.05 Å
Volume 148.1 Å³ per formula unit, formation energy -1645 kJ/mol

Cs3Pt
Space group Pm-3m (No. 221), 4 atoms in the conventional cell
Cell: a = 5.453 Å
Cs ×3 at 0.5000 0.5000 0.0000; neighbours 14 Cs at 3.86–5.45 Å, 4 Pt at 3.86 Å
Pt ×1 at 0.0000 0.0000 0.0000; neighbours 12 Cs at 3.86 Å
Volume 162.2 Å³ per formula unit, formation energy 93 kJ/mol

In2Br3
Space group P2_12_12_1 (No. 19), 80 atoms in the conventional cell
Cell: a = 12.650 Å, b = 12.853 Å, c = 16.414 Å
In ×4 at 0.7764 0.8160 0.2416; neighbours 8 Br at 3.32–3.60 Å
In ×4 at 0.7823 0.5186 0.7403; neighbours 4 Br at 2.54–3.62 Å, 1 In at 2.69 Å
In ×4 at 0.8627 0.1906 0.1664; neighbours 3 Br at 2.55–2.59 Å, 1 In at 2.71 Å
In ×4 at 0.8697 0.1900 0.3314; neighbours 3 Br at 2.53–2.58 Å, 1 In at 2.71 Å
In ×4 at 0.8905 0.5113 0.4474; neighbours 6 Br at 3.07–3.62 Å
In ×4 at 0.9453 0.9051 0.5483; neighbours 6 Br at 3.26–3.57 Å
In ×4 at 0.9252 0.8866 0.9335; neighbours 7 Br at 3.17–3.55 Å
In ×4 at 0.9377 0.6613 0.7402; neighbours 4 Br at 2.56–3.61 Å, 1 In at 2.69 Å
Br ×4 at 0.7564 0.7015 0.5736; neighbours 5 In at 2.55–3.62 Å
Br ×4 at 0.7600 0.6975 0.9147; neighbours 3 In at 2.58–3.33 Å
Br ×4 at 0.8043 0.3885 0.6249; neighbours 4 In at 2.54–3.55 Å
Br ×4 at 0.8084 0.3982 0.8663; neighbours 4 In at 2.60–3.59 Å
Br ×4 at 0.8263 0.0100 0.1036; neighbours 3 In at 2.58–3.45 Å
Br ×4 at 0.8141 0.0122 0.3898; neighbours 4 In at 2.58–3.54 Å
Br ×4 at 0.9090 0.8610 0.7416; neighbours 3 In at 2.59–3.26 Å
Br ×4 at 0.9178 0.4580 0.2528; neighbours 2 In at 2.56–3.28 Å
Br ×4 at 0.9413 0.1392 0.6342; neighbours 3 In at 2.58–3.32 Å
Br ×4 at 0.9376 0.1423 0.8820; neighbours 3 In at 2.56–3.60 Å
Br ×4 at 0.9568 0.7327 0.0994; neighbours 3 In at 2.53–3.44 Å
Br ×4 at 0.9531 0.7376 0.3915; neighbours 4 In at 2.59–3.47 Å
Volume 166.8 Å³ per formula unit, formation energy -410 kJ/mol

Li3BiO4
Space group P4_2/mnm (No. 136), 32 atoms in the conventional cell
Cell: a = 8.659 Å, c = 4.205 Å
Li ×4 at 0.3690 0.6310 0.5000; neighbours 6 O at 2.12–2.21 Å
Li ×8 at 0.8965 0.3871 0.0000; neighbours 6 O at 2.04–2.47 Å
Bi ×4 at 0.8664 0.1336 0.5000; neighbours 6 O at 2.01–2.13 Å
O ×4 at 0.3883 0.6117 0.0000; neighbours 4 Li at 2.12–2.47 Å, 2 Bi at 2.13 Å
O ×8 at 0.1206 0.6342 0.5000; neighbours 1 Bi at 2.01 Å, 5 Li at 2.04–2.15 Å
O ×4 at 0.3757 0.3757 0.5000; neighbours 2 Bi at 2.11 Å, 4 Li at 2.21–2.28 Å
Volume 78.8 Å³ per formula unit, formation energy -1317 kJ/mol

NdP3
Space group Pm (No. 6), 4 atoms in the conventional cell
Cell: a = 4.092 Å, b = 3.699 Å, c = 5.609 Å, β = 110.43 °
Nd ×1 at 0.9921 0.0000 0.0708; neighbours 11 P at 2.87–3.73 Å, 4 Nd at 3.70–4.09 Å
P ×1 at 0.3778 0.5000 0.5180; neighbours 3 P at 2.17–2.32 Å, 4 Nd at 3.07–3.73 Å
P ×1 at 0.7108 0.0000 0.4974; neighbours 2 P at 2.32 Å, 3 Nd at 3.00–3.08 Å
P ×1 at 0.4194 0.5000 0.9138; neighbours 1 P at 2.17 Å, 4 Nd at 2.87 Å
Volume 79.6 Å³ per formula unit, formation energy -328 kJ/mol

Li34Y13Sb26
Space group P3m1 (No. 156), 73 atoms in the conventional cell
Cell: a = 4.462 Å, c = 92.075 Å
Li: neighbours 3 to 6 Li at 2.77–2.86 Å, 4 to 6 Sb at 2.66–3.27 Å, 2 to 3 Y at 3.28–3.71 Å
Sb: neighbours 4 to 7 Li at 2.66–3.27 Å, 3 Y at 3.08–3.16 Å
Y: neighbours 6 Sb at 3.08–3.16 Å, 5 to 8 Li at 3.28–3.71 Å, 6 Y at 4.46 Å
Volume 1587.3 Å³ per formula unit, formation energy -6397 kJ/mol